# Crystal structure (computed, ±0.05 eV/atom)

### Zr4Co4Ge7
Space group I4/mmm (No. 139), 60 atoms in the conventional cell
Cell: a = 13.173 Å, c = 5.215 Å
Zr ×8 at 0.3613 0.3613 0.5000
Zr ×8 at 0.0000 0.8042 0.5000
Co ×16 at 0.8516 0.3516 0.7500
Ge ×8 at 0.2073 0.2073 0.5000
Ge ×8 at 0.0000 0.7079 0.0000
Ge ×8 at 0.0000 0.5936 0.5000
Ge ×4 at 0.0000 0.0000 0.2497
Volume 226.2 Å³ per formula unit, formation energy -0.691 eV/atom

---

# Crystal structures (±0.05 eV per atom)

ZrCo6Ge6
Space group P6/mmm (No. 191), 13 atoms in the conventional cell
Cell: a = 5.047 Å, c = 7.727 Å
Zr ×1 at 0.0000 0.0000 0.0000; neighbours 8 Ge at 2.63–2.91 Å, 12 Co at 3.18 Å
Co ×6 at 0.0000 0.5000 0.7500; neighbours 6 Ge at 2.42–2.62 Å, 4 Co at 2.52 Å, 2 Zr at 3.18 Å
Ge ×2 at 0.6667 0.3333 0.5000; neighbours 6 Co at 2.42 Å
Ge ×2 at 0.0000 0.0000 0.3407; neighbours 1 Ge at 2.46 Å, 6 Co at 2.62 Å, 1 Zr at 2.63 Å
Ge ×2 at 0.3333 0.6667 0.0000; neighbours 6 Co at 2.42 Å, 3 Zr at 2.91 Å
Volume 170.4 Å³ per formula unit, formation energy -4.66 eV per formula unit

Co3H
Space group P6_3/mmc (No. 194), 8 atoms in the conventional cell
Cell: a = 2.535 Å, c = 12.253 Å
Co ×4 at 0.3333 0.6667 0.0884; neighbours 3 H at 1.82 Å, 9 Co at 2.46–2.54 Å
Co ×2 at 0.3333 0.6667 0.7500; neighbours 12 Co at 2.46–2.54 Å
H ×2 at 0.0000 0.0000 0.0000; neighbours 6 Co at 1.82 Å
Volume 34.1 Å³ per formula unit, formation energy 0.11 eV per formula unit